Relaxed crystal structure (computed, machine-learned potential, ±0.03 eV per atom)

TlSr4Ca2Cu4PbO14
Space group Cm (No. 8), 52 atoms in the conventional cell
Cell: a = 7.557 Å, b = 24.059 Å, c = 5.338 Å, β = 135.00 °
Sr ×4 at 0.5025 0.6089 0.5056; neighbours 9 O at 2.63–2.85 Å
Sr ×4 at 0.9966 0.6091 0.4966; neighbours 9 O at 2.62–2.88 Å
Ca ×4 at 0.4999 0.7500 0.5014; neighbours 8 O at 2.44–2.47 Å
Tl ×2 at 0.0100 0.5000 0.0365; neighbours 6 O at 2.02–2.95 Å
Cu ×4 at 0.4998 0.6834 0.0012; neighbours 5 O at 1.88–2.45 Å
Cu ×4 at 0.0000 0.6827 0.0013; neighbours 5 O at 1.89–2.38 Å
Pb ×2 at 0.9500 0.0000 0.0001; neighbours 4 O at 2.03–2.13 Å
O ×4 at 0.7492 0.6854 0.5004; neighbours 2 Cu at 1.88 Å, 2 Ca at 2.45 Å, 2 Sr at 2.63 Å
O ×4 at 0.2503 0.6847 0.5021; neighbours 2 Cu at 1.88 Å, 2 Ca at 2.46 Å, 2 Sr at 2.63 Å
O ×4 at 0.2503 0.6841 0.0011; neighbours 2 Cu at 1.88 Å, 2 Ca at 2.47 Å, 2 Sr at 2.62 Å
O ×4 at 0.7497 0.6859 0.0017; neighbours 2 Cu at 1.89 Å, 2 Ca at 2.44 Å, 2 Sr at 2.63 Å
O ×4 at 0.5205 0.5817 0.0052; neighbours 1 Pb at 2.03 Å, 1 Cu at 2.45 Å, 4 Sr at 2.63–2.88 Å
O ×4 at 0.9902 0.5836 0.9900; neighbours 1 Tl at 2.02 Å, 1 Cu at 2.38 Å, 4 Sr at 2.68–2.80 Å
O ×2 at 0.5584 0.0000 0.5383; neighbours 1 Pb at 2.13 Å, 2 Tl at 2.43–2.93 Å, 2 Sr at 2.65 Å
O ×2 at 0.9638 0.0000 0.4118; neighbours 1 Pb at 2.13 Å, 2 Tl at 2.46–2.95 Å, 2 Sr at 2.65 Å
Volume 343.2 Å³ per formula unit, formation energy -51.29 eV per formula unit